# Relaxed crystal structures (computed, machine-learned potential, ±0.05 eV per atom)

HgCr2S4
Space group Pnma (No. 62), 28 atoms in the conventional cell
Cell: a = 11.124 Å, b = 3.482 Å, c = 12.607 Å
Cr ×4 at 0.0475 0.7500 0.1132; neighbours 6 S at 2.33–2.47 Å
Cr ×4 at 0.0955 0.7500 0.5924; neighbours 6 S at 2.37–2.48 Å
Hg ×4 at 0.2352 0.7500 0.3221; neighbours 7 S at 2.65–2.96 Å
S ×4 at 0.0600 0.2500 0.7155; neighbours 3 Cr at 2.37–2.47 Å, 1 Hg at 2.65 Å
S ×4 at 0.0898 0.7500 0.9326; neighbours 3 Cr at 2.33–2.39 Å, 2 Hg at 2.96 Å
S ×4 at 0.1119 0.2500 0.4566; neighbours 3 Cr at 2.39–2.45 Å, 2 Hg at 2.79 Å
S ×4 at 0.1920 0.2500 0.1511; neighbours 3 Cr at 2.42–2.48 Å, 2 Hg at 2.81 Å
Volume 122.1 Å³ per formula unit, formation energy -4.41 eV per formula unit

KSrEuWO6
Space group F-43m (No. 216), 40 atoms in the conventional cell
Cell: a = 8.329 Å
K ×4 at 0.0000 0.0000 0.5000; neighbours 12 O at 2.95 Å
Sr ×4 at 0.0000 0.5000 0.5000; neighbours 12 O at 2.95 Å
Eu ×4 at 0.2500 0.2500 0.7500; neighbours 6 O at 2.25 Å
W ×4 at 0.7500 0.2500 0.7500; neighbours 6 O at 1.91 Å
O ×24 at 0.0203 0.2500 0.2500; neighbours 1 W at 1.91 Å, 1 Eu at 2.25 Å, 2 Sr at 2.95 Å, 2 K at 2.95 Å
Volume 144.4 Å³ per formula unit, formation energy -28.01 eV per formula unit
Same arrangement of atoms: CaInHfNbO6, KLaTbGeO6, CaMgPrBiO6, NaCaLaFeO6

Na3CaAl3Si3SO16
Space group R3c (No. 161), 162 atoms in the conventional cell
Cell: a = 12.738 Å, c = 15.389 Å
Na ×18 at 0.2067 0.7950 0.5979; neighbours 6 O at 2.28–2.89 Å
Ca ×6 at 0.0000 0.0000 0.6879; neighbours 9 O at 2.37–2.87 Å, 1 S at 2.74 Å
Al ×18 at 0.0015 0.2511 0.7473; neighbours 4 O at 1.73–1.75 Å
Si ×18 at 0.2471 0.2471 0.7475; neighbours 4 O at 1.61–1.63 Å
S ×6 at 0.0000 0.0000 0.0097; neighbours 4 O at 1.46–1.48 Å, 1 Ca at 2.74 Å
O ×18 at 0.1971 0.1018 0.7484; neighbours 1 Si at 1.63 Å, 1 Al at 1.75 Å, 1 Ca at 2.37 Å, 1 Na at 2.89 Å
O ×18 at 0.4087 0.1994 0.5439; neighbours 1 Si at 1.62 Å, 1 Al at 1.74 Å, 1 Na at 2.43 Å, 1 Ca at 2.87 Å
O ×6 at 0.0000 0.0000 0.9147; neighbours 1 S at 1.46 Å, 3 Na at 2.82 Å
O ×18 at 0.2704 0.5422 0.7129; neighbours 1 S at 1.48 Å, 1 Na at 2.28 Å, 1 Ca at 2.58 Å
O ×18 at 0.3448 0.9701 0.5191; neighbours 1 Si at 1.61 Å, 1 Al at 1.73 Å, 1 Na at 2.37 Å
O ×18 at 0.3402 0.3797 0.5125; neighbours 1 Si at 1.61 Å, 1 Al at 1.73 Å, 1 Na at 2.36 Å
Volume 360.4 Å³ per formula unit, formation energy -80.51 eV per formula unit

Li4Cu3V3Te2O16
Space group Cm (No. 8), 56 atoms in the conventional cell
Cell: a = 10.208 Å, b = 5.811 Å, c = 9.676 Å, β = 92.44 °
Li ×2 at 0.8347 0.5000 0.9129; neighbours 4 O at 1.95–2.01 Å
Li ×2 at 0.5045 0.5000 0.9851; neighbours 4 O at 1.83–2.02 Å
Li ×2 at 0.5022 0.5000 0.4792; neighbours 4 O at 1.84–2.10 Å
Li ×2 at 0.6537 0.0000 0.4103; neighbours 4 O at 1.92–1.95 Å
V ×2 at 0.6740 0.5000 0.2226; neighbours 6 O at 1.82–2.11 Å
V ×4 at 0.5906 0.7591 0.7170; neighbours 6 O at 1.92–2.11 Å, 1 V at 2.80 Å
Cu ×4 at 0.9131 0.2545 0.2080; neighbours 6 O at 1.91–2.36 Å
Cu ×2 at 0.8326 0.0000 0.7051; neighbours 6 O at 1.89–2.23 Å
Te ×2 at 0.8329 0.5000 0.4859; neighbours 6 O at 1.90–1.96 Å
Te ×2 at 0.6724 0.0000 0.9870; neighbours 6 O at 1.90–1.99 Å
O ×4 at 0.9220 0.2579 0.5835; neighbours 1 Te at 1.90 Å, 1 Li at 2.00 Å, 1 V at 2.11 Å, 1 Cu at 2.13 Å
O ×2 at 0.9686 0.5000 0.3505; neighbours 1 Te at 1.95 Å, 1 Li at 1.95 Å, 2 Cu at 2.05 Å
O ×2 at 0.8163 0.5000 0.1154; neighbours 1 V at 1.82 Å, 2 Cu at 1.93 Å, 1 Li at 1.98 Å
O ×2 at 0.5073 0.5000 0.2889; neighbours 1 V at 1.84 Å, 1 Li at 1.84 Å, 2 Cu at 1.91 Å
O ×2 at 0.5009 0.5000 0.7955; neighbours 1 Li at 1.83 Å, 1 Cu at 1.89 Å, 2 V at 1.93 Å
O ×4 at 0.7401 0.2846 0.3609; neighbours 1 V at 1.93 Å, 1 Li at 1.94 Å, 1 Te at 1.96 Å, 1 Cu at 2.36 Å
O ×2 at 0.8384 0.0000 0.0835; neighbours 1 Te at 1.90 Å, 1 Li at 1.98 Å, 2 Cu at 2.03 Å
O ×2 at 0.6786 0.5000 0.6000; neighbours 1 Te at 1.96 Å, 1 Li at 2.10 Å, 2 V at 2.11 Å
O ×4 at 0.7352 0.7718 0.8546; neighbours 1 V at 1.95 Å, 1 Li at 1.95 Å, 1 Te at 1.97 Å, 1 Cu at 2.23 Å
O ×2 at 0.6645 0.0000 0.6087; neighbours 1 Cu at 1.92 Å, 1 Li at 1.92 Å, 2 V at 1.92 Å
O ×4 at 0.5966 0.7586 0.0889; neighbours 1 Te at 1.90 Å, 1 Li at 2.02 Å, 1 V at 2.11 Å, 1 Cu at 2.24 Å
O ×2 at 0.5203 0.0000 0.8512; neighbours 1 Te at 1.99 Å, 1 Li at 2.01 Å, 2 V at 2.06 Å
Volume 286.7 Å³ per formula unit, formation energy -50.15 eV per formula unit

HoIr2Si2
Space group I4/mmm (No. 139), 10 atoms in the conventional cell
Cell: a = 4.041 Å, c = 9.844 Å
Ho ×2 at 0.0000 0.0000 0.0000; neighbours 10 Si at 3.10–3.73 Å, 8 Ir at 3.18 Å, 4 Ho at 4.04 Å
Si ×4 at 0.5000 0.5000 0.8787; neighbours 4 Ir at 2.38 Å, 1 Si at 2.39 Å, 5 Ho at 3.10–3.73 Å
Ir ×4 at 0.0000 0.5000 0.7500; neighbours 4 Si at 2.38 Å, 4 Ir at 2.86 Å, 4 Ho at 3.18 Å
Volume 80.4 Å³ per formula unit, formation energy -5.39 eV per formula unit
Same arrangement of atoms: LaPd2P2, CeNi2As2, SmOs2Si2, GdPd2Si2

Pr2B3Cl
Space group P6_3/mmc (No. 194), 12 atoms in the conventional cell
Cell: a = 3.618 Å, c = 16.711 Å
Pr ×4 at 0.3333 0.6667 0.8699; neighbours 6 B at 2.70 Å, 3 Cl at 3.02 Å
B ×6 at 0.1665 0.3329 0.2500; neighbours 4 B at 1.81 Å, 4 Pr at 2.70 Å
Cl ×2 at 0.0000 0.0000 0.0000; neighbours 6 Pr at 3.02 Å
Volume 94.7 Å³ per formula unit, formation energy -4.17 eV per formula unit